## Relaxed crystal structures (calculated, machine-learned potential, ±0.7 kcal/mol per atom)

B2Si2O5
Space group P1 (No. 1), 9 atoms in the conventional cell
Cell: a = 4.213 Å, b = 4.348 Å, c = 7.415 Å, α = 88.86 °, β = 75.70 °, γ = 71.20 °
Si ×1 at 0.8962 0.9626 0.1241
Si ×1 at 0.1339 0.8170 0.6331
B ×1 at 0.5322 0.5439 0.2882
B ×1 at 0.3833 0.1221 0.6894
O ×1 at 0.7706 0.6426 0.1622
O ×1 at 0.2366 0.4533 0.7111
O ×1 at 0.2411 0.7551 0.4036
O ×1 at 0.5878 0.2179 0.2912
O ×1 at 0.7182 0.9854 0.6973
Volume 124.3 Å³ per formula unit, formation energy −456 kcal/mol

---

Sm3BSi2O10
Space group Pbca (No. 61), 128 atoms in the conventional cell
Cell: a = 6.998 Å, b = 22.819 Å, c = 9.649 Å
Sm ×8 at 0.1378 0.4280 0.9900
Sm ×8 at 0.0918 0.6821 0.7689
Sm ×8 at 0.8206 0.6644 0.3652
Si ×8 at 0.8133 0.7208 0.0613
Si ×8 at 0.8568 0.5785 0.6216
B ×8 at 0.6599 0.9717 0.7564
O ×8 at 0.7953 0.7215 0.8932
O ×8 at 0.2442 0.9185 0.7599
O ×8 at 0.9636 0.6715 0.1099
O ×8 at 0.6239 0.7114 0.1561
O ×8 at 0.5790 0.5086 0.3733
O ×8 at 0.6709 0.6069 0.5473
O ×8 at 0.0388 0.6010 0.5344
O ×8 at 0.8685 0.7112 0.5979
O ×8 at 0.8531 0.6096 0.7744
O ×8 at 0.1625 0.0070 0.8648
Volume 192.6 Å³ per formula unit, formation energy −1301 kcal/mol

---

SrB2Si2O8
Space group Pnma (No. 62), 52 atoms in the conventional cell
Cell: a = 8.130 Å, b = 7.887 Å, c = 8.898 Å
Sr ×4 at 0.3871 0.2500 0.4223
Si ×8 at 0.9396 0.0585 0.6914
B ×8 at 0.2351 0.9184 0.5842
O ×4 at 0.1945 0.2500 0.0860
O ×4 at 0.4922 0.7500 0.1721
O ×8 at 0.5904 0.9267 0.8198
O ×8 at 0.3007 0.0155 0.9325
O ×8 at 0.3659 0.0364 0.6403
Volume 142.6 Å³ per formula unit, formation energy −944 kcal/mol

---

Sm2B4O9
Space group C2/c (No. 15), 300 atoms in the conventional cell
Cell: a = 25.420 Å, b = 4.430 Å, c = 24.864 Å, β = 99.80 °
Sm ×8 at 0.0642 0.7987 0.5707
Sm ×8 at 0.3588 0.1733 0.2080
Sm ×8 at 0.1552 0.2230 0.9609
Sm ×8 at 0.2848 0.7060 0.3698
Sm ×8 at 0.0124 0.6708 0.1785
B ×8 at 0.0737 0.3038 0.4689
B ×8 at 0.3528 0.7828 0.9417
B ×8 at 0.2484 0.3302 0.7180
B ×8 at 0.0523 0.8259 0.7749
B ×8 at 0.4017 0.3284 0.8086
B ×8 at 0.3044 0.6621 0.1332
B ×8 at 0.0314 0.1847 0.9342
B ×8 at 0.2420 0.2771 0.5386
B ×8 at 0.3552 0.8101 0.8377
B ×8 at 0.4080 0.3687 0.6239
O ×8 at 0.4368 0.8785 0.5218
O ×8 at 0.3474 0.9022 0.4448
O ×8 at 0.1434 0.9912 0.8639
O ×8 at 0.3017 0.3820 0.4448
O ×8 at 0.4372 0.6435 0.6111
O ×8 at 0.3707 0.3247 0.3914
O ×8 at 0.4540 0.6751 0.3411
O ×8 at 0.3931 0.3480 0.4846
O ×8 at 0.2242 0.5624 0.9862
O ×8 at 0.2308 0.4638 0.2579
O ×8 at 0.1979 0.5263 0.8672
O ×8 at 0.1356 0.3602 0.1643
O ×8 at 0.3920 0.8005 0.0734
O ×8 at 0.2131 0.0271 0.3138
O ×8 at 0.2036 0.7333 0.1727
O ×8 at 0.2292 0.9733 0.9183
O ×8 at 0.0521 0.1445 0.7736
O ×8 at 0.0657 0.3114 0.3305
O ×8 at 0.4799 0.8082 0.9149
O ×4 at 0.5000 0.1872 0.7500
O ×8 at 0.3820 0.3533 0.3001
O ×8 at 0.0954 0.7123 0.7456
O ×8 at 0.4738 0.3798 0.5433
Volume 138.0 Å³ per formula unit, formation energy −1104 kcal/mol

---

SmB3O6
Space group C2/c (No. 15), 40 atoms in the conventional cell
Cell: a = 9.690 Å, b = 7.998 Å, c = 6.280 Å, β = 126.27 °
Sm ×4 at 0.5000 0.3020 0.7500
B ×8 at 0.7247 0.0653 0.5850
B ×4 at 0.5000 0.7199 0.7500
O ×8 at 0.3947 0.6095 0.7906
O ×8 at 0.3984 0.8120 0.5053
O ×8 at 0.7002 0.0912 0.0000
Volume 98.1 Å³ per formula unit, formation energy −709 kcal/mol

---

SmBO3
Space group Ama2 (No. 40), 20 atoms in the conventional cell
Cell: a = 8.748 Å, b = 6.655 Å, c = 4.250 Å
Sm ×4 at 0.5000 0.5000 0.5445
B ×4 at 0.7500 0.3650 0.1299
O ×8 at 0.6069 0.3310 0.0005
O ×4 at 0.7500 0.4386 0.4301
Volume 61.8 Å³ per formula unit, formation energy −384 kcal/mol